# Polymorphs of Li3Mn2F7 (calculated, machine-learned potential, ±8 kJ/mol)

1) P2_1/c, 142.0 Å³ per formula unit, energy above the lowest 14.1 kJ/mol; a = 7.540 Å, b = 10.463 Å, c = 8.542 Å, β = 122.5 °
   Li: 5 F at 1.81–2.33 Å
   Mn: 6 F at 2.00–2.24 Å
   F: 1 to 3 Li at 1.81–2.33 Å, 1 to 3 Mn at 2.00–2.24 Å

2) C2/c, 132.1 Å³ per formula unit, energy above the lowest 0.0 kJ/mol; a = 10.759 Å, b = 5.157 Å, c = 9.663 Å, β = 99.8 °
   Li: 5 to 6 F at 1.81–2.13 Å
   Mn: 6 F at 2.05–2.19 Å
   F: 2 to 3 Li at 1.81–2.13 Å, 1 to 2 Mn at 2.05–2.19 Å

# Average voltages against Li, lowest structures at 0 K (±0.14 V)

| composition without Li | step | Li per unit of it | voltage against Li metal (V) |
| --- | --- | --- | --- |
| MnF3 | MnF3 to LiMn2F6 | 0 to 0.5 | 4.75 |
| MnF3 | LiMn2F6 to LiMnF3 | 0.5 to 1 | 4.14 |

# Polymorphs of Li3MnO2F2 (±7 meV/atom)

A) Cmmm, 68.7 Å³ per formula unit, relative energy 0 meV/atom; a = 5.677 Å, b = 8.662 Å, c = 2.793 Å
   Li: 2 to 4 O at 2.08–2.17 Å, 2 to 4 F at 1.99–2.09 Å
   Mn: 4 O at 1.91 Å, 2 F at 2.25 Å, 2 Mn at 2.79 Å
   O: 2 Mn at 1.91 Å, 4 Li at 2.08–2.17 Å
   F: 5 Li at 1.99–2.09 Å, 1 Mn at 2.25 Å

B) P-1, 69.0 Å³ per formula unit, relative energy 49 meV/atom; a = 4.950 Å, b = 4.963 Å, c = 5.878 Å, α = 91.5 °, β = 92.1 °, γ = 106.8 °
   Li: 2 to 4 O at 1.99–2.13 Å, 2 to 4 F at 1.96–2.25 Å
   Mn: 4 O at 1.86–2.10 Å, 2 F at 2.04–2.29 Å, 2 Mn at 2.78–2.81 Å
   O: 2 Mn at 1.86–2.10 Å, 4 Li at 1.99–2.13 Å
   F: 5 Li at 1.96–2.25 Å, 1 Mn at 2.04–2.29 Å

C) Cc, 69.4 Å³ per formula unit, relative energy 74 meV/atom; a = 8.562 Å, b = 8.000 Å, c = 9.152 Å, β = 117.7 °
   Li: 2 to 4 O at 1.99–2.28 Å, 2 to 4 F at 1.93–2.21 Å
   Mn: 3 to 4 O at 1.83–2.08 Å, 2 to 3 F at 1.99–2.29 Å, 1 Mn at 2.78 Å
   O: 1 to 2 Mn at 1.83–2.08 Å, 4 to 5 Li at 1.99–2.28 Å
   F: 4 to 5 Li at 1.93–2.21 Å, 1 to 2 Mn at 1.99–2.29 Å